Crystal structures (calculated, ±1.2 kcal/mol per atom)

### LuPdIn
Space group P-62m (No. 189), 9 atoms in the conventional cell
Cell: a = 7.592 Å, c = 3.643 Å
Lu ×3 at 0.0000 0.4043 0.5000; neighbours 5 Pd at 2.94–3.07 Å, 6 In at 3.10–3.26 Å, 6 Lu at 3.64–4.00 Å
In ×3 at 0.0000 0.7355 0.0000; neighbours 4 Pd at 2.71–2.83 Å, 6 Lu at 3.10–3.26 Å, 2 In at 3.48 Å
Pd ×2 at 0.3333 0.6667 0.0000; neighbours 3 In at 2.83 Å, 6 Lu at 2.94 Å
Pd ×1 at 0.0000 0.0000 0.5000; neighbours 6 In at 2.71 Å, 3 Lu at 3.07 Å
Volume 60.6 Å³ per formula unit, formation energy -63 kcal/mol
Same arrangement of atoms: HoPdIn, HoAuCd, LuIrSn, YPdTl

---

### PmLuIn2
Space group Fm-3m (No. 225), 16 atoms in the conventional cell
Cell: a = 7.449 Å
Pm ×4 at 0.0000 0.5000 0.0000; neighbours 8 In at 3.23 Å, 6 Lu at 3.72 Å
Lu ×4 at 0.5000 0.5000 0.0000; neighbours 8 In at 3.23 Å, 6 Pm at 3.72 Å
In ×8 at 0.7500 0.2500 0.2500; neighbours 4 Pm at 3.23 Å, 4 Lu at 3.23 Å
Volume 103.3 Å³ per formula unit, formation energy -51 kcal/mol
Same arrangement of atoms: TbYTl2, Be2RuCu, NdErIn2, MgZrZn2

---

### PrLuIn2
Space group Fm-3m (No. 225), 16 atoms in the conventional cell
Cell: a = 7.489 Å
Pr ×4 at 0.5000 0.5000 0.0000; neighbours 8 In at 3.24 Å, 6 Lu at 3.74 Å
Lu ×4 at 0.5000 0.5000 0.5000; neighbours 8 In at 3.24 Å, 6 Pr at 3.74 Å
In ×8 at 0.7500 0.7500 0.2500; neighbours 4 Lu at 3.24 Å, 4 Pr at 3.24 Å
Volume 105.0 Å³ per formula unit, formation energy -52 kcal/mol
Same arrangement of atoms: NaGdTl2, Mg2LaYb, Be2CoAu, Mg2NdHo

---

### LuPtIn
Space group P-62m (No. 189), 9 atoms in the conventional cell
Cell: a = 7.531 Å, c = 3.696 Å
Lu ×3 at 0.0000 0.5969 0.5000; neighbours 5 Pt at 2.95–3.04 Å, 6 In at 3.11–3.25 Å, 6 Lu at 3.70–3.97 Å
In ×3 at 0.0000 0.2645 0.0000; neighbours 4 Pt at 2.72–2.81 Å, 6 Lu at 3.11–3.25 Å, 2 In at 3.45 Å
Pt ×1 at 0.0000 0.0000 0.5000; neighbours 6 In at 2.72 Å, 3 Lu at 3.04 Å
Pt ×2 at 0.6667 0.3333 0.0000; neighbours 3 In at 2.81 Å, 6 Lu at 2.95 Å
Volume 60.5 Å³ per formula unit, formation energy -74 kcal/mol
Same arrangement of atoms: ErRhSn, TmAuIn, TmAuCd, TbAuCd